Crystal structures (calculated, ±0.03 eV/atom)

CaZn2P2O10
Space group Pbcn (No. 60), 60 atoms in the conventional cell
Cell: a = 16.412 Å, b = 7.408 Å, c = 6.659 Å
Ca ×4; neighbours 8 O at 2.25–2.84 Å
Zn ×8; neighbours 4 O at 1.92–1.98 Å
P ×8; neighbours 4 O at 1.51–1.57 Å
O ×8; neighbours 1 O at 1.20 Å, 1 Ca at 2.84 Å
O ×8; neighbours 1 P at 1.52 Å, 2 Ca at 2.25–2.36 Å
O ×8; neighbours 1 P at 1.54 Å, 1 Zn at 1.94 Å, 1 Ca at 2.70 Å
O ×8; neighbours 1 P at 1.51 Å, 1 Zn at 1.92 Å
O ×8; neighbours 1 P at 1.57 Å, 2 Zn at 1.97 Å
Volume 202.4 Å³ per formula unit, formation energy -2.261 eV/atom

---

Fe3BO5
Space group P2/m (No. 10), 18 atoms in the conventional cell
Cell: a = 5.447 Å, b = 3.037 Å, c = 10.639 Å, β = 93.70 °
Fe ×2; neighbours 6 O at 1.94–2.19 Å
Fe ×1; neighbours 6 O at 2.08 Å
Fe ×1; neighbours 6 O at 2.05 Å
Fe ×1; neighbours 6 O at 2.03–2.18 Å
Fe ×1; neighbours 6 O at 2.02–2.08 Å
B ×2; neighbours 3 O at 1.37 Å
O ×2; neighbours 1 B at 1.38 Å, 3 Fe at 2.08–2.18 Å
O ×2; neighbours 4 Fe at 1.94–2.03 Å
O ×2; neighbours 1 B at 1.37 Å, 3 Fe at 2.08–2.18 Å
O ×2; neighbours 5 Fe at 2.05–2.09 Å
O ×2; neighbours 1 B at 1.38 Å, 3 Fe at 2.06–2.19 Å
Volume 87.8 Å³ per formula unit, formation energy -1.912 eV/atom